# Crystal structures (computed, from a machine-learned potential, ±5 kJ/mol per atom)

### RbCuH2Sb2Se4O
Space group Pnma (No. 62), 44 atoms in the conventional cell
Cell: a = 10.959 Å, b = 4.042 Å, c = 21.114 Å
Rb ×4 at 0.1406 0.2500 0.5805; neighbours 3 O at 2.88–3.16 Å, 6 Se at 3.40–4.20 Å
Cu ×4 at 0.0951 0.2500 0.7761; neighbours 4 Se at 2.45–2.51 Å
Sb ×4 at 0.0362 0.7500 0.9178; neighbours 5 Se at 2.58–2.94 Å
Sb ×4 at 0.1291 0.2500 0.2633; neighbours 3 Se at 2.54–2.73 Å
H ×8 at 0.1134 0.4341 0.4269; neighbours 1 O at 0.97 Å
Se ×4 at 0.0964 0.7500 0.7080; neighbours 2 Cu at 2.48 Å, 1 Sb at 2.54 Å, 2 Rb at 3.40 Å
Se ×4 at 0.0797 0.7500 0.1513; neighbours 1 Cu at 2.45 Å, 2 Sb at 2.80 Å, 1 Rb at 3.41 Å
Se ×4 at 0.1426 0.2500 0.0026; neighbours 3 Sb at 2.58–2.94 Å, 2 Rb at 3.53 Å
Se ×4 at 0.2105 0.7500 0.3393; neighbours 1 Cu at 2.51 Å, 2 Sb at 2.73 Å, 1 Rb at 4.20 Å
O ×4 at 0.0741 0.2500 0.4484; neighbours 2 H at 0.97 Å, 3 Rb at 2.88–3.16 Å
Volume 233.8 Å³ per formula unit, formation energy -737 kJ/mol

---

### LiMg6Mo
Space group P-6m2 (No. 187), 8 atoms in the conventional cell
Cell: a = 6.117 Å, c = 4.914 Å
Li ×1 at 0.0000 0.0000 0.5000; neighbours 12 Mg at 3.02–3.06 Å
Mg ×3 at 0.5104 0.4896 0.5000; neighbours 8 Mg at 2.87–3.25 Å, 2 Mo at 2.96 Å, 2 Li at 3.06 Å
Mg ×3 at 0.1665 0.8335 0.0000; neighbours 2 Li at 3.02 Å, 8 Mg at 3.05 Å, 2 Mo at 3.06 Å
Mo ×1 at 0.6667 0.3333 0.0000; neighbours 12 Mg at 2.96–3.06 Å
Volume 159.2 Å³ per formula unit, formation energy 130 kJ/mol

---

### Li2Mn3SnO8
Space group Cmc2_1 (No. 36), 56 atoms in the conventional cell
Cell: a = 5.712 Å, b = 10.401 Å, c = 9.588 Å
Li ×4 at 0.0000 0.3467 0.8976; neighbours 4 O at 1.92–2.08 Å
Li ×4 at 0.0000 0.0114 0.9914; neighbours 4 O at 1.80–1.94 Å
Mn ×8 at 0.2468 0.4180 0.2146; neighbours 6 O at 1.92–2.19 Å, 1 Mn at 2.82 Å
Mn ×4 at 0.0000 0.1720 0.2147; neighbours 6 O at 1.88–1.93 Å
Sn ×4 at 0.0000 0.3167 0.4905; neighbours 6 O at 2.02–2.16 Å
O ×8 at 0.2630 0.4018 0.5961; neighbours 1 Li at 1.91 Å, 2 Mn at 1.93–2.19 Å, 1 Sn at 2.02 Å
O ×4 at 0.0000 0.4723 0.3411; neighbours 2 Mn at 1.94 Å, 1 Li at 1.96 Å, 1 Sn at 2.16 Å
O ×4 at 0.0000 0.3321 0.1142; neighbours 3 Mn at 1.92 Å, 1 Li at 2.08 Å
O ×4 at 0.0000 0.0067 0.3043; neighbours 1 Li at 1.80 Å, 3 Mn at 1.92 Å
O ×8 at 0.2224 0.2413 0.3388; neighbours 2 Mn at 1.88–2.19 Å, 1 Li at 1.92 Å, 1 Sn at 2.08 Å
O ×4 at 0.5000 0.3534 0.0992; neighbours 2 Mn at 1.94 Å, 1 Li at 1.94 Å, 1 Sn at 2.05 Å
Volume 142.4 Å³ per formula unit, formation energy -2835 kJ/mol

---

### Ni2CrV3P6O24
Space group R3 (No. 146), 108 atoms in the conventional cell
Cell: a = 8.451 Å, c = 20.180 Å
V ×3 at 0.6667 0.3333 0.9763; neighbours 6 O at 1.85–1.96 Å
V ×3 at 0.6667 0.3333 0.1906; neighbours 6 O at 1.85–1.96 Å
V ×3 at 0.6667 0.3333 0.6930; neighbours 6 O at 1.92–2.03 Å
Cr ×3 at 0.6667 0.3333 0.4733; neighbours 6 O at 1.91–2.00 Å
Ni ×3 at 0.6667 0.3333 0.3315; neighbours 6 O at 2.11 Å
Ni ×3 at 0.6667 0.3333 0.8353; neighbours 6 O at 2.10 Å
P ×9 at 0.3340 0.3743 0.9162; neighbours 4 O at 1.50–1.56 Å
P ×9 at 0.7056 0.7069 0.7503; neighbours 4 O at 1.53 Å
O ×9 at 0.4689 0.3331 0.6457; neighbours 1 P at 1.50 Å, 1 V at 1.92 Å
O ×9 at 0.1647 0.1783 0.9221; neighbours 1 P at 1.56 Å, 1 V at 1.96 Å, 1 Ni at 2.11 Å
O ×9 at 0.3365 0.4719 0.8538; neighbours 1 P at 1.50 Å, 1 Cr at 1.91 Å
O ×9 at 0.5023 0.3462 0.9109; neighbours 1 P at 1.56 Å, 1 V at 1.96 Å, 1 Ni at 2.10 Å
O ×9 at 0.4696 0.1518 0.1451; neighbours 1 P at 1.53 Å, 1 V at 1.85 Å
O ×9 at 0.5175 0.6880 0.7399; neighbours 1 P at 1.53 Å, 1 Cr at 2.00 Å, 1 Ni at 2.11 Å
O ×9 at 0.6887 0.5200 0.7609; neighbours 1 P at 1.53 Å, 1 V at 2.03 Å, 1 Ni at 2.12 Å
O ×9 at 0.6553 0.5177 0.0217; neighbours 1 P at 1.53 Å, 1 V at 1.85 Å
Volume 416.0 Å³ per formula unit, formation energy -8270 kJ/mol

---

### Sr2Cu3Pb2SmO8
Space group P2/m (No. 10), 16 atoms in the conventional cell
Cell: a = 3.838 Å, b = 3.806 Å, c = 15.685 Å, β = 90.77 °
Sr ×2 at 0.9863 0.0000 0.7783; neighbours 9 O at 2.57–2.77 Å
Sm ×1 at 0.0000 0.0000 0.0000; neighbours 8 O at 2.42 Å
Cu ×1 at 0.0000 0.0000 0.5000; neighbours 2 O at 1.86 Å
Cu ×2 at 0.4941 0.5000 0.8929; neighbours 5 O at 1.91–2.27 Å
Pb ×2 at 0.4928 0.5000 0.3879; neighbours 5 O at 2.13–3.01 Å
O ×2 at 0.9947 0.5000 0.9048; neighbours 2 Cu at 1.93 Å, 2 Sm at 2.42 Å, 2 Sr at 2.75 Å
O ×2 at 0.5050 0.0000 0.0945; neighbours 2 Cu at 1.91 Å, 2 Sm at 2.42 Å, 2 Sr at 2.76 Å
O ×2 at 0.1008 0.0000 0.3841; neighbours 1 Cu at 1.86 Å, 4 Pb at 2.43–3.01 Å, 1 Sr at 2.57 Å
O ×2 at 0.4848 0.5000 0.7479; neighbours 1 Pb at 2.13 Å, 1 Cu at 2.27 Å, 4 Sr at 2.74 Å
Volume 229.1 Å³ per formula unit, formation energy -2992 kJ/mol

---

### SmSn3
Space group Pm-3m (No. 221), 4 atoms in the conventional cell
Cell: a = 4.663 Å
Sm ×1 at 0.5000 0.5000 0.5000; neighbours 12 Sn at 3.30 Å, 6 Sm at 4.66 Å
Sn ×3 at 0.0000 0.5000 0.0000; neighbours 4 Sm at 3.30 Å, 8 Sn at 3.30 Å
Volume 101.4 Å³ per formula unit, formation energy -229 kJ/mol

---

### CaIn2N2
Space group C2/m (No. 12), 10 atoms in the conventional cell
Cell: a = 5.882 Å, b = 3.390 Å, c = 7.984 Å, β = 103.87 °
Ca ×2 at 0.5000 0.5000 0.0000; neighbours 6 N at 2.48 Å
In ×4 at 0.7241 0.5000 0.6636; neighbours 3 N at 2.24 Å
N ×4 at 0.8970 0.5000 0.1957; neighbours 3 In at 2.24 Å, 3 Ca at 2.48 Å
Volume 77.3 Å³ per formula unit, formation energy -199 kJ/mol

---

### Li3NiCPO7
Space group P1 (No. 1), 52 atoms in the conventional cell
Cell: a = 6.329 Å, b = 8.271 Å, c = 9.764 Å, α = 94.05 °, β = 90.97 °, γ = 93.68 °
Li ×1 at 0.7040 0.9305 0.3692; neighbours 4 O at 1.88–2.13 Å
Li ×1 at 0.7324 0.9017 0.8811; neighbours 4 O at 1.88–2.38 Å
Li ×1 at 0.5559 0.7011 0.1193; neighbours 4 O at 1.99–2.13 Å
Li ×1 at 0.9976 0.7364 0.6357; neighbours 5 O at 1.93–2.42 Å
Li ×1 at 0.5716 0.7094 0.6136; neighbours 4 O at 1.94–2.11 Å
Li ×1 at 0.7454 0.3471 0.1038; neighbours 6 O at 1.96–2.35 Å
Li ×1 at 0.4908 0.2708 0.3188; neighbours 5 O at 1.98–2.27 Å
Li ×1 at 0.0157 0.2755 0.3724; neighbours 5 O at 1.95–2.47 Å
Li ×1 at 0.4502 0.2894 0.8920; neighbours 4 O at 1.93–2.15 Å
Li ×1 at 0.9732 0.2681 0.8855; neighbours 5 O at 1.96–2.26 Å
Li ×1 at 0.2301 0.1130 0.1031; neighbours 4 O at 1.94–2.09 Å
Li ×1 at 0.2806 0.0913 0.6272; neighbours 3 O at 1.90–2.06 Å
Ni ×1 at 0.0145 0.7417 0.1194; neighbours 5 O at 2.00–2.09 Å
Ni ×1 at 0.2641 0.6650 0.4062; neighbours 6 O at 1.99–2.28 Å
Ni ×1 at 0.2522 0.6590 0.8903; neighbours 6 O at 1.99–2.25 Å
Ni ×1 at 0.7499 0.3320 0.5981; neighbours 6 O at 2.00–2.18 Å
P ×1 at 0.7673 0.5914 0.3630; neighbours 4 O at 1.52–1.55 Å
P ×1 at 0.7453 0.5782 0.8580; neighbours 4 O at 1.50–1.55 Å
P ×1 at 0.2377 0.4168 0.1445; neighbours 4 O at 1.52–1.55 Å
P ×1 at 0.2561 0.4125 0.6426; neighbours 4 O at 1.53–1.55 Å
C ×1 at 0.2359 0.9605 0.3495; neighbours 3 O at 1.27–1.31 Å
C ×1 at 0.2359 0.9577 0.8613; neighbours 3 O at 1.27–1.30 Å
C ×1 at 0.7397 0.0336 0.1401; neighbours 3 O at 1.26–1.32 Å
C ×1 at 0.7661 0.0411 0.6495; neighbours 3 O at 1.28 Å
O ×1 at 0.2730 0.9350 0.4742; neighbours 1 C at 1.27 Å, 1 Li at 1.90 Å, 1 Ni at 2.28 Å
O ×1 at 0.7724 0.8829 0.1667; neighbours 1 C at 1.32 Å, 2 Li at 1.99–2.05 Å, 1 Ni at 2.03 Å
O ×1 at 0.2401 0.9137 0.9861; neighbours 1 C at 1.30 Å, 1 Li at 1.94 Å, 1 Ni at 2.25 Å
O ×1 at 0.2270 0.8317 0.2633; neighbours 1 C at 1.31 Å, 2 Ni at 2.00–2.05 Å
O ×1 at 0.7652 0.8934 0.6831; neighbours 1 C at 1.29 Å, 3 Li at 1.94–2.06 Å
O ×1 at 0.2330 0.8467 0.7621; neighbours 1 C at 1.29 Å, 1 Li at 2.04 Å, 1 Ni at 2.07 Å
O ×1 at 0.9574 0.6775 0.4413; neighbours 1 P at 1.52 Å, 1 Li at 1.93 Å, 1 Ni at 1.99 Å
O ×1 at 0.5828 0.7008 0.3973; neighbours 1 P at 1.55 Å, 1 Ni at 2.02 Å, 2 Li at 2.04–2.11 Å
O ×1 at 0.9415 0.6805 0.9208; neighbours 1 P at 1.55 Å, 2 Ni at 2.01 Å, 1 Li at 2.38 Å
O ×1 at 0.5665 0.6894 0.9004; neighbours 1 P at 1.55 Å, 1 Ni at 1.99 Å, 2 Li at 2.01–2.13 Å
O ×1 at 0.2596 0.5868 0.0860; neighbours 1 P at 1.55 Å, 2 Ni at 2.04–2.09 Å, 1 Li at 2.06 Å
O ×1 at 0.8006 0.5809 0.2058; neighbours 1 P at 1.55 Å, 1 Ni at 2.07 Å, 2 Li at 2.09–2.12 Å
O ×1 at 0.3039 0.5821 0.5927; neighbours 1 P at 1.53 Å, 2 Li at 1.94–2.42 Å, 1 Ni at 2.01 Å
O ×1 at 0.7674 0.5629 0.7010; neighbours 1 P at 1.54 Å, 2 Li at 2.01–2.12 Å, 1 Ni at 2.09 Å
O ×1 at 0.2284 0.4434 0.3019; neighbours 1 P at 1.54 Å, 1 Ni at 2.03 Å, 2 Li at 2.04–2.27 Å
O ×1 at 0.7206 0.4183 0.4058; neighbours 1 P at 1.53 Å, 2 Li at 1.98–2.29 Å, 1 Ni at 2.06 Å
O ×1 at 0.2228 0.4339 0.7999; neighbours 1 P at 1.55 Å, 1 Ni at 2.00 Å, 2 Li at 2.15–2.24 Å
O ×1 at 0.7189 0.4140 0.9144; neighbours 1 P at 1.50 Å, 3 Li at 1.93–2.08 Å
O ×1 at 0.0470 0.3123 0.0858; neighbours 1 P at 1.52 Å, 3 Li at 1.96–2.09 Å
O ×1 at 0.4304 0.3205 0.1088; neighbours 1 P at 1.53 Å, 4 Li at 1.99–2.15 Å
O ×1 at 0.4366 0.2997 0.6165; neighbours 1 P at 1.53 Å, 1 Li at 1.94 Å, 1 Ni at 2.00 Å
O ×1 at 0.0621 0.3238 0.5699; neighbours 1 P at 1.53 Å, 1 Li at 1.95 Å, 1 Ni at 2.00 Å
O ×1 at 0.7112 0.1309 0.2443; neighbours 1 C at 1.27 Å, 4 Li at 1.98–2.47 Å
O ×1 at 0.2162 0.1000 0.3056; neighbours 1 C at 1.27 Å, 3 Li at 1.99–2.16 Å
O ×1 at 0.7821 0.1588 0.7423; neighbours 1 C at 1.28 Å, 1 Li at 1.96 Å, 1 Ni at 2.09 Å
O ×1 at 0.7351 0.0734 0.0181; neighbours 1 C at 1.26 Å, 2 Li at 1.88–2.35 Å
O ×1 at 0.2402 0.1068 0.8367; neighbours 1 C at 1.27 Å, 3 Li at 1.99–2.26 Å
O ×1 at 0.7461 0.0767 0.5249; neighbours 1 C at 1.28 Å, 1 Li at 1.88 Å, 1 Ni at 2.18 Å
Volume 127.2 Å³ per formula unit, formation energy -2736 kJ/mol